# Relaxed crystal structures (calculated, ±5 kJ/mol per atom)

Yb3Ho
Space group P6_3/mmc (No. 194), 8 atoms in the conventional cell
Cell: a = 7.339 Å, c = 5.958 Å
Yb ×6 at 0.3390 0.1695 0.7500
Ho ×2 at 0.6667 0.3333 0.2500
Volume 138.9 Å³ per formula unit, formation energy 31 kJ/mol
Same arrangement of atoms: Ba3Th, Fe3S, Mg3Cr, Cu3In

YbHoZn2
Space group Fm-3m (No. 225), 16 atoms in the conventional cell
Cell: a = 7.102 Å
Yb ×4 at 0.5000 0.0000 0.0000
Ho ×4 at 0.0000 0.5000 0.5000
Zn ×8 at 0.2500 0.7500 0.2500
Volume 89.5 Å³ per formula unit, formation energy -118 kJ/mol
Same arrangement of atoms: EuCdTl2, DyTmIn2, CaPmCd2, SrAcZn2

Ho6Zn23
Space group Fm-3m (No. 225), 116 atoms in the conventional cell
Cell: a = 12.573 Å
Ho ×24 at 0.0000 0.0000 0.2047
Zn ×4 at 0.0000 0.0000 0.5000
Zn ×24 at 0.2500 0.2500 0.5000
Zn ×32 at 0.6221 0.6221 0.3779
Zn ×32 at 0.8288 0.8288 0.1712
Volume 496.9 Å³ per formula unit, formation energy -891 kJ/mol
Same arrangement of atoms: Y6Zn23, Dy6Zn23, Tm6Zn23, Gd6Zn23

# Relaxed crystal structures (±0.05 eV/atom)

### Ho13Zn58
Space group P6_3/mmc (No. 194), 142 atoms in the conventional cell
Cell: a = 14.177 Å, c = 13.793 Å
Ho ×2 at 0.0000 0.0000 0.5000; neighbours 14 Zn at 2.83–3.45 Å, 6 Ho at 4.66 Å
Ho ×6 at 0.5428 0.4572 0.2500; neighbours 17 Zn at 2.97–3.60 Å, 2 Ho at 4.40 Å
Ho ×6 at 0.8721 0.1279 0.2500; neighbours 17 Zn at 2.94–3.79 Å, 6 Ho at 4.40–4.66 Å
Ho ×12 at 0.2062 0.7938 0.4491; neighbours 18 Zn at 2.98–3.77 Å, 1 Ho at 4.57 Å
Zn ×2 at 0.0000 0.0000 0.2500; neighbours 6 Zn at 2.67 Å, 5 Ho at 3.14–3.45 Å
Zn ×2 at 0.3333 0.6667 0.7500; neighbours 6 Zn at 2.71 Å, 3 Ho at 3.04 Å
Zn ×4 at 0.3333 0.6667 0.4042; neighbours 9 Zn at 2.59–2.64 Å, 3 Ho at 3.18 Å
Zn ×6 at 0.5000 0.5000 0.5000; neighbours 8 Zn at 2.51–2.62 Å, 6 Ho at 3.60–3.77 Å
Zn ×6 at 0.2696 0.7304 0.2500; neighbours 10 Zn at 2.54–2.71 Å, 2 Ho at 3.16 Å
Zn ×12 at 0.1998 0.1998 0.5000; neighbours 6 Zn at 2.56–2.83 Å, 5 Ho at 2.83–3.79 Å
Zn ×12 at 0.0855 0.7202 0.2500; neighbours 8 Zn at 2.54–2.95 Å, 4 Ho at 3.13–3.28 Å
Zn ×12 at 0.0955 0.9045 0.3433; neighbours 6 Zn at 2.57–2.85 Å, 4 Ho at 3.09–3.19 Å
Zn ×12 at 0.5626 0.4374 0.8562; neighbours 10 Zn at 2.51–2.98 Å, 3 Ho at 2.97–3.15 Å
Zn ×12 at 0.6014 0.3986 0.4479; neighbours 7 Zn at 2.57–2.86 Å, 3 Ho at 3.05–3.09 Å
Zn ×12 at 0.2360 0.7640 0.8418; neighbours 6 Zn at 2.53–2.71 Å, 4 Ho at 2.94–3.05 Å
Zn ×24 at 0.3645 0.3300 0.3979; neighbours 6 Zn at 2.54–2.98 Å, 4 Ho at 3.03–3.21 Å
Volume 1200.3 Å³ per formula unit, formation energy -0.315 eV/atom

### HoZn3
Space group Pnma (No. 62), 16 atoms in the conventional cell
Cell: a = 6.642 Å, b = 4.349 Å, c = 9.995 Å
Ho ×4 at 0.2783 0.7500 0.6616; neighbours 15 Zn at 2.96–3.90 Å, 4 Ho at 3.76–4.35 Å
Zn ×4 at 0.5379 0.7500 0.1045; neighbours 5 Zn at 2.57–2.78 Å, 5 Ho at 3.08–3.42 Å
Zn ×4 at 0.2816 0.2500 0.4562; neighbours 6 Zn at 2.58–2.78 Å, 5 Ho at 2.97–3.90 Å
Zn ×4 at 0.5809 0.2500 0.6477; neighbours 5 Zn at 2.57–2.76 Å, 5 Ho at 2.96–3.23 Å
Volume 72.2 Å³ per formula unit, formation energy -0.364 eV/atom